# Crystal structure (calculated, ±1.2 kcal/mol per atom)

Mn4AuHg3
Space group Pmm2 (No. 25), 8 atoms in the conventional cell
Cell: a = 3.171 Å, b = 4.671 Å, c = 9.465 Å
Mn ×1 at 0.0000 0.0000 0.1178
Mn ×1 at 0.0000 0.0000 0.5993
Mn ×1 at 0.0000 0.5000 0.3891
Mn ×1 at 0.0000 0.5000 0.8924
Hg ×1 at 0.5000 0.0000 0.8602
Hg ×1 at 0.5000 0.5000 0.1418
Hg ×1 at 0.5000 0.5000 0.6409
Au ×1 at 0.5000 0.0000 0.3585
Volume 140.2 Å³ per formula unit, formation energy -16 kcal/mol